Crystal structures (computed, ±0.03 eV per atom)

Ca3PCl3
Space group Pm-3m (No. 221), 7 atoms in the conventional cell
Cell: a = 5.660 Å
Ca ×3 at 0.0000 0.5000 0.0000
P ×1 at 0.0000 0.0000 0.0000
Cl ×3 at 0.5000 0.5000 0.0000
Volume 181.3 Å³ per formula unit, formation energy -16.12 eV per formula unit

RbCaCl3
Space group R3c (No. 161), 30 atoms in the conventional cell
Cell: a = 7.550 Å, c = 17.997 Å
Rb ×6 at 0.0000 0.0000 0.7425
Ca ×6 at 0.0000 0.0000 0.9944
Cl ×18 at 0.3342 0.0996 0.4115
Volume 148.1 Å³ per formula unit, formation energy -13.02 eV per formula unit

Rb3Ca2Cl7
Space group I4/mmm (No. 139), 24 atoms in the conventional cell
Cell: a = 5.307 Å, c = 26.810 Å
Rb ×4 at 0.0000 0.0000 0.3180
Rb ×2 at 0.5000 0.5000 0.0000
Ca ×4 at 0.0000 0.0000 0.1005
Cl ×8 at 0.0000 0.5000 0.0966
Cl ×4 at 0.0000 0.0000 0.1997
Cl ×2 at 0.0000 0.0000 0.0000
Volume 377.5 Å³ per formula unit, formation energy -30.38 eV per formula unit